## Polymorphs of MgSmS3 (computed, from a machine-learned potential, ±0.8 kcal/mol)

1) P-1, 107.7 Å³ per formula unit, relative energy 28.7 kcal/mol
   Sm: 7 S at 2.75–3.16 Å
   Mg: 6 S at 2.54–2.60 Å
   S: 2 Mg at 2.55 Å, 2 Sm at 2.81–2.85 Å
   S: 2 Mg at 2.54 Å, 2 Sm at 2.83 Å
   S: 2 Mg at 2.58–2.60 Å, 3 Sm at 2.75–3.16 Å
2) P-1, 109.0 Å³ per formula unit, relative energy 0.0 kcal/mol
   Sm: 7 S at 2.76–3.00 Å
   Mg: 5 S at 2.44–2.70 Å
   S: 1 Mg at 2.44 Å, 3 Sm at 2.76–2.78 Å
   S: 3 Mg at 2.49–2.70 Å, 2 Sm at 2.81–2.90 Å
   S: 1 S at 2.09 Å, 1 Mg at 2.52 Å, 2 Sm at 2.91–3.00 Å